Relaxed crystal structure (calculated, ±0.03 eV per atom)

LiNi2P3O12
Space group Cc (No. 9), 144 atoms in the conventional cell
Cell: a = 13.934 Å, b = 12.880 Å, c = 9.560 Å, β = 94.77 °
Li ×4 at 0.4910 0.2166 0.4754; neighbours 6 O at 2.03–2.34 Å
Li ×4 at 0.8630 0.7921 0.2786; neighbours 3 O at 1.86–1.92 Å
Ni ×4 at 0.7393 0.5339 0.7603; neighbours 6 O at 1.85–2.08 Å
Ni ×4 at 0.3735 0.6365 0.4589; neighbours 6 O at 1.90–2.07 Å
Ni ×4 at 0.2535 0.7485 0.2522; neighbours 6 O at 1.84–1.87 Å
Ni ×4 at 0.6472 0.8534 0.5278; neighbours 6 O at 1.84–2.07 Å
P ×4 at 0.8789 0.0815 0.1377; neighbours 4 O at 1.48–1.61 Å
P ×4 at 0.7321 0.6828 0.0542; neighbours 4 O at 1.47–1.58 Å
P ×4 at 0.4393 0.8667 0.3287; neighbours 4 O at 1.48–1.58 Å
P ×4 at 0.0530 0.8426 0.1891; neighbours 4 O at 1.50–1.66 Å
P ×4 at 0.6538 0.0479 0.3215; neighbours 4 O at 1.50–1.58 Å
P ×4 at 0.7544 0.6581 0.4593; neighbours 4 O at 1.49–1.64 Å
O ×4 at 0.7684 0.6414 0.6300; neighbours 1 P at 1.64 Å, 2 Ni at 1.86–1.93 Å
O ×4 at 0.5576 0.0860 0.3726; neighbours 1 P at 1.55 Å, 1 Li at 2.19 Å
O ×4 at 0.7873 0.8429 0.6166; neighbours 1 P at 1.61 Å, 2 Ni at 1.84–2.07 Å
O ×4 at 0.3794 0.7623 0.3311; neighbours 1 P at 1.58 Å, 2 Ni at 1.86–2.04 Å
O ×4 at 0.9664 0.8625 0.5871; neighbours 1 P at 1.53 Å, 1 Li at 2.20 Å
O ×4 at 0.3738 0.9628 0.3177; neighbours 1 P at 1.54 Å, 1 Ni at 1.91 Å
O ×4 at 0.2499 0.9172 0.6268; neighbours 1 P at 1.47 Å, 1 Ni at 1.99 Å
O ×4 at 0.8054 0.7679 0.0921; neighbours 1 P at 1.52 Å, 1 Li at 1.92 Å, 1 Ni at 2.06 Å
O ×4 at 0.9121 0.0622 0.2911; neighbours 1 P at 1.52 Å, 1 Ni at 1.98 Å
O ×4 at 0.6881 0.9471 0.3853; neighbours 1 P at 1.50 Å, 1 Ni at 1.94 Å
O ×4 at 0.8455 0.0137 0.5614; neighbours 1 P at 1.48 Å, 1 Ni at 1.92 Å
O ×4 at 0.7351 0.1309 0.3611; neighbours 1 P at 1.58 Å, 2 Ni at 1.87–2.07 Å
O ×4 at 0.7129 0.5556 0.4064; neighbours 1 P at 1.51 Å, 1 Ni at 1.87 Å
O ×4 at 0.6734 0.2613 0.9218; neighbours 1 P at 1.55 Å, 1 Ni at 1.84 Å
O ×4 at 0.6272 0.2428 0.1792; neighbours 1 P at 1.66 Å, 2 Ni at 1.84–1.94 Å
O ×4 at 0.3497 0.8085 0.9156; neighbours 1 P at 1.49 Å, 2 Li at 1.86–2.03 Å
O ×4 at 0.6285 0.9592 0.6624; neighbours 1 P at 1.54 Å, 1 Ni at 1.91 Å
O ×4 at 0.9998 0.8437 0.0466; neighbours 1 P at 1.50 Å, 1 Ni at 1.90 Å
O ×4 at 0.6385 0.2601 0.5924; neighbours 1 P at 1.57 Å, 1 Li at 2.33 Å
O ×4 at 0.5101 0.8636 0.4529; neighbours 1 P at 1.48 Å, 1 Ni at 1.99 Å
O ×4 at 0.7220 0.6601 0.8908; neighbours 1 P at 1.58 Å, 2 Ni at 1.85–2.08 Å
O ×4 at 0.4843 0.1249 0.6858; neighbours 1 P at 1.55 Å, 1 Li at 2.34 Å
O ×4 at 0.6104 0.5549 0.7044; neighbours 1 P at 1.54 Å, 1 Ni at 1.85 Å
O ×4 at 0.9951 0.8162 0.3090; neighbours 1 P at 1.50 Å, 2 Li at 1.86–2.05 Å
Volume 213.7 Å³ per formula unit, formation energy -30.72 eV per formula unit